Relaxed crystal structures (computed, from a machine-learned potential, ±0.05 eV per atom)

### CsOs2O6
Space group Fd-3m (No. 227), 72 atoms in the conventional cell, origin choice 2
Cell: a = 10.120 Å
Cs ×8 at 0.1250 0.6250 0.1250; neighbours 18 O at 3.14–3.63 Å
Os ×16 at 0.0000 0.7500 0.7500; neighbours 6 O at 1.90 Å
O ×48 at 0.0646 0.3750 0.3750; neighbours 2 Os at 1.90 Å, 3 Cs at 3.14–3.63 Å
Volume 129.6 Å³ per formula unit, formation energy -11.04 eV per formula unit
Same arrangement of atoms: CsCu2F6, CsW2O6, RbW2O6

### Pr3Te4
Space group I-43d (No. 220), 28 atoms in the conventional cell
Cell: a = 9.410 Å
Pr ×12 at 0.2500 0.8750 0.0000; neighbours 8 Te at 3.18–3.33 Å, 8 Pr at 4.40 Å
Te ×16 at 0.0758 0.5758 0.9242; neighbours 6 Pr at 3.18–3.33 Å
Volume 208.3 Å³ per formula unit, formation energy -12.15 eV per formula unit
Same arrangement of atoms: Ce3Te4, Gd3Sb4, Np3Te4

### CaSmMnSnO6
Space group P1 (No. 1), 10 atoms in the conventional cell
Cell: a = 5.550 Å, b = 5.550 Å, c = 5.673 Å, α = 89.76 °, β = 61.43 °, γ = 62.03 °
Ca ×1 at 0.5666 0.7181 0.1321; neighbours 6 O at 2.22–2.64 Å
Sm ×1 at 0.0189 0.4913 0.4628; neighbours 6 O at 2.18–2.48 Å
Mn ×1 at 0.9898 0.0128 0.0034; neighbours 6 O at 1.94–2.42 Å
Sn ×1 at 0.5891 0.2018 0.6167; neighbours 6 O at 2.01–2.22 Å
O ×1 at 0.0734 0.1025 0.2761; neighbours 1 Mn at 1.94 Å, 1 Sn at 2.22 Å, 1 Sm at 2.23 Å, 1 Ca at 2.26 Å
O ×1 at 0.8106 0.9309 0.7967; neighbours 1 Mn at 2.03 Å, 1 Sn at 2.07 Å, 1 Ca at 2.42 Å, 1 Sm at 2.48 Å
O ×1 at 0.5027 0.5668 0.8000; neighbours 1 Sn at 2.01 Å, 1 Ca at 2.30 Å, 1 Sm at 2.38 Å, 1 Mn at 2.42 Å
O ×1 at 0.5057 0.3862 0.3262; neighbours 1 Sn at 2.06 Å, 1 Sm at 2.18 Å, 1 Ca at 2.22 Å, 1 Mn at 2.23 Å
O ×1 at 0.1384 0.2498 0.7956; neighbours 1 Mn at 1.97 Å, 1 Sn at 2.08 Å, 1 Sm at 2.48 Å, 1 Ca at 2.64 Å
O ×1 at 0.8048 0.8399 0.2905; neighbours 1 Mn at 1.98 Å, 1 Sn at 2.13 Å, 1 Ca at 2.23 Å, 1 Sm at 2.25 Å
Volume 130.0 Å³ per formula unit, formation energy -26.33 eV per formula unit

### HgSiP2
Space group Cm (No. 8), 8 atoms in the conventional cell
Cell: a = 7.337 Å, b = 5.073 Å, c = 5.361 Å, β = 132.19 °
Si ×2 at 0.4614 0.5000 0.5893; neighbours 3 P at 2.32–2.56 Å, 2 Hg at 2.66–2.72 Å
Hg ×2 at 0.4992 0.5000 0.1189; neighbours 4 P at 2.56–2.75 Å, 2 Si at 2.66–2.72 Å
P ×2 at 0.0342 0.5000 0.2058; neighbours 1 P at 2.19 Å, 1 Si at 2.32 Å, 2 Hg at 2.56 Å
P ×2 at 0.5050 0.0000 0.5860; neighbours 1 P at 2.19 Å, 2 Si at 2.56 Å, 2 Hg at 2.72–2.75 Å
Volume 73.9 Å³ per formula unit, formation energy 1.14 eV per formula unit

---

Relaxed crystal structures (±0.07 eV/atom)

### UCrB4
Space group Pbam (No. 55), 24 atoms in the conventional cell
Cell: a = 5.871 Å, b = 11.365 Å, c = 3.477 Å
U ×4 at 0.6257 0.3493 0.5000
Cr ×4 at 0.6306 0.0869 0.5000
B ×4 at 0.7846 0.1864 0.0000
B ×4 at 0.8644 0.0328 0.0000
B ×4 at 0.8863 0.4537 0.0000
B ×4 at 0.9738 0.3082 0.0000
Volume 58.0 Å³ per formula unit, formation energy −0.649 eV/atom

---

### BaBi2I2O2
Space group Cm (No. 8), 14 atoms in the conventional cell
Cell: a = 7.068 Å, b = 7.375 Å, c = 8.862 Å, β = 103.26 °
Ba ×2 at 0.2943 0.0000 0.8399
Bi ×2 at 0.9719 0.0000 0.0997
Bi ×2 at 0.6027 0.0000 0.2283
I ×2 at 0.2040 0.0000 0.4318
I ×2 at 0.7537 0.0000 0.7319
O ×4 at 0.4562 0.1887 0.0709
Volume 224.8 Å³ per formula unit, formation energy −1.291 eV/atom